## Relaxed crystal structures (calculated, ±1.2 kcal/mol per atom)

### Sr4NiRe2O12
Space group R-3m (No. 166), 57 atoms in the conventional cell
Cell: a = 5.495 Å, c = 26.580 Å
Sr ×6 at 0.0000 0.0000 0.8694; neighbours 12 O at 2.66–2.84 Å
Sr ×6 at 0.3333 0.6667 0.9593; neighbours 12 O at 2.71–2.75 Å
Re ×6 at 0.6667 0.3333 0.9121; neighbours 6 O at 1.82–1.92 Å
Ni ×3 at 0.3333 0.6667 0.6667; neighbours 6 O at 2.02 Å
O ×18 at 0.5037 0.0074 0.8765; neighbours 1 Re at 1.82 Å, 4 Sr at 2.66–2.75 Å
O ×18 at 0.5068 0.0136 0.7104; neighbours 1 Re at 1.92 Å, 1 Ni at 2.02 Å, 4 Sr at 2.71–2.84 Å
Volume 231.7 Å³ per formula unit, formation energy -1064 kcal/mol

### CaTm2O4
Space group Fd-3m (No. 227), 56 atoms in the conventional cell, origin choice 2
Cell: a = 9.487 Å
Ca ×8 at 0.6250 0.6250 0.1250; neighbours 4 O at 2.28 Å
Tm ×16 at 0.7500 0.5000 0.7500; neighbours 6 O at 2.25 Å
O ×32 at 0.7638 0.2638 0.7638; neighbours 3 Tm at 2.25 Å, 1 Ca at 2.28 Å
Volume 106.7 Å³ per formula unit, formation energy -601 kcal/mol

### CrCo2As
Space group Fm-3m (No. 225), 16 atoms in the conventional cell
Cell: a = 5.763 Å
Cr ×4 at 0.0000 0.5000 0.5000; neighbours 8 Co at 2.50 Å, 6 As at 2.88 Å
Co ×8 at 0.7500 0.2500 0.2500; neighbours 4 As at 2.50 Å, 4 Cr at 2.50 Å, 6 Co at 2.88 Å
As ×4 at 0.0000 0.0000 0.5000; neighbours 8 Co at 2.50 Å, 6 Cr at 2.88 Å
Volume 47.9 Å³ per formula unit, formation energy -1 kcal/mol

### ZnRhO3
Space group Cm (No. 8), 10 atoms in the conventional cell
Cell: a = 5.370 Å, b = 5.404 Å, c = 5.226 Å, β = 112.10 °
Zn ×2 at 0.9190 0.0000 0.2376; neighbours 5 O at 1.92–2.11 Å
Rh ×2 at 0.5242 0.0000 0.5337; neighbours 5 O at 1.81–2.00 Å
O ×4 at 0.7270 0.7486 0.4131; neighbours 2 Rh at 1.99 Å, 2 Zn at 2.06–2.11 Å
O ×2 at 0.6040 0.0000 0.9025; neighbours 1 Rh at 1.81 Å, 1 Zn at 1.92 Å
Volume 70.3 Å³ per formula unit, formation energy -84 kcal/mol

### CPN2Cl3
Space group P2_1/c (No. 14), 112 atoms in the conventional cell
Cell: a = 17.117 Å, b = 9.609 Å, c = 14.932 Å, β = 114.33 °
P ×4 at 0.6623 0.8745 0.0945; neighbours 1 N at 1.55 Å, 3 Cl at 1.97 Å
P ×4 at 0.4045 0.5665 0.7638; neighbours 2 N at 1.59–1.60 Å, 2 Cl at 1.98 Å
P ×4 at 0.1625 0.3796 0.0944; neighbours 1 N at 1.56 Å, 3 Cl at 1.96–1.99 Å
P ×4 at 0.0982 0.6732 0.7260; neighbours 2 N at 1.59 Å, 2 Cl at 1.98–2.00 Å
C ×4 at 0.1286 0.6032 0.1634; neighbours 3 N at 1.34–1.36 Å
C ×4 at 0.3990 0.9481 0.4246; neighbours 2 N at 1.32 Å, 1 Cl at 1.74 Å
C ×4 at 0.1088 0.7005 0.5681; neighbours 2 N at 1.32 Å, 1 Cl at 1.73 Å
C ×4 at 0.6273 0.6496 0.1659; neighbours 3 N at 1.34–1.37 Å
N ×4 at 0.3844 0.0954 0.2582; neighbours 1 C at 1.34 Å, 1 P at 1.59 Å
N ×4 at 0.8855 0.1633 0.2639; neighbours 1 C at 1.34 Å, 1 P at 1.59 Å
N ×4 at 0.6450 0.7874 0.1721; neighbours 1 C at 1.35 Å, 1 P at 1.55 Å
N ×4 at 0.3780 0.0808 0.4167; neighbours 2 C at 1.32–1.37 Å
N ×4 at 0.5867 0.3614 0.1355; neighbours 1 C at 1.32 Å, 1 P at 1.60 Å
N ×4 at 0.0913 0.8904 0.1237; neighbours 1 C at 1.32 Å, 1 P at 1.60 Å
N ×4 at 0.1288 0.6662 0.0815; neighbours 2 C at 1.32–1.36 Å
N ×4 at 0.1421 0.0362 0.6714; neighbours 1 C at 1.36 Å, 1 P at 1.56 Å
Cl ×4 at 0.7264 0.9202 0.4114; neighbours 1 P at 1.98 Å
Cl ×4 at 0.6608 0.0716 0.1294; neighbours 1 P at 1.97 Å
Cl ×4 at 0.1639 0.1818 0.1279; neighbours 1 P at 1.96 Å
Cl ×4 at 0.5787 0.6374 0.4556; neighbours 1 P at 1.98 Å
Cl ×4 at 0.2246 0.3449 0.4094; neighbours 1 P at 1.98 Å
Cl ×4 at 0.9219 0.8869 0.5457; neighbours 1 P at 1.99 Å
Cl ×4 at 0.5083 0.6064 0.7410; neighbours 1 P at 1.98 Å
Cl ×4 at 0.1908 0.9267 0.3358; neighbours 1 P at 2.00 Å
Cl ×4 at 0.1055 0.6344 0.4587; neighbours 1 C at 1.73 Å
Cl ×4 at 0.3142 0.8348 0.1513; neighbours 1 P at 1.99 Å
Cl ×4 at 0.0046 0.1234 0.7521; neighbours 1 P at 1.98 Å
Cl ×4 at 0.5909 0.1278 0.4653; neighbours 1 C at 1.74 Å
Volume 139.9 Å³ per formula unit, formation energy -50 kcal/mol

### Sr2Cu2NdTaO8
Space group I4/mcm (No. 140), 56 atoms in the conventional cell
Cell: a = 5.463 Å, c = 23.303 Å
Sr ×8 at 0.0000 0.5000 0.0996; neighbours 12 O at 2.73–3.36 Å
Nd ×4 at 0.5000 0.0000 0.2500; neighbours 8 O at 2.45–2.46 Å
Ta ×4 at 0.5000 0.5000 0.0000; neighbours 6 O at 1.94–1.99 Å
Cu ×8 at 0.0000 0.0000 0.1780; neighbours 5 O at 1.94–2.20 Å
O ×8 at 0.1856 0.3144 0.5000; neighbours 2 Ta at 1.99 Å, 4 Sr at 2.73–3.36 Å
O ×16 at 0.7512 0.7488 0.1851; neighbours 2 Cu at 1.94 Å, 2 Nd at 2.45–2.46 Å, 2 Sr at 2.77 Å
O ×8 at 0.0000 0.0000 0.0834; neighbours 1 Ta at 1.94 Å, 1 Cu at 2.20 Å, 4 Sr at 2.76 Å
Volume 173.9 Å³ per formula unit, formation energy -875 kcal/mol